# Crystal structures of Ca3Ta4O12F2 (calculated, machine-learned potential, ±3 kcal/mol)

A) P4_332, 281.2 Å³ per formula unit, relative energy 0.0 kcal/mol; a = 10.400 Å
   Ca (0.385, 0.375, 0.635): 2 F at 2.21 Å, 6 O at 2.47–2.69 Å
   Ta (0.876, 0.374, 0.625): 6 O at 1.95–2.00 Å
   Ta (0.125, 0.125, 0.125): 6 O at 1.97 Å
   O (0.242, 0.260, 0.062): 2 Ta at 1.95–1.97 Å, 1 Ca at 2.47 Å
   O (0.302, 0.502, 0.005): 2 Ta at 1.97–2.00 Å, 2 Ca at 2.64–2.69 Å
   F (0.989, 0.011, 0.511): 3 Ca at 2.21 Å
B) R-3m, 280.6 Å³ per formula unit, relative energy 8.8 kcal/mol; a = 7.399 Å, c = 17.759 Å
   Ca (0.000, 0.500, 0.000): 2 F at 2.20 Å, 6 O at 2.58–2.62 Å
   Ta (0.000, 0.000, 0.000): 6 O at 1.97 Å
   Ta (0.333, 0.167, 0.167): 6 O at 1.97 Å
   O (0.752, 0.876, 0.191): 2 Ta at 1.97 Å, 1 Ca at 2.58 Å
   O (0.927, 0.464, 0.392): 2 Ta at 1.97 Å, 2 Ca at 2.62 Å
   F (0.333, 0.667, 0.029): 3 Ca at 2.20 Å